## Relaxed crystal structures (calculated, from a machine-learned potential, ±0.03 eV per atom)

Li6V5P8O28
Space group P-1 (No. 2), 94 atoms in the conventional cell
Cell: a = 9.144 Å, b = 10.260 Å, c = 13.058 Å, α = 86.93 °, β = 73.29 °, γ = 65.70 °
Li ×2 at 0.0673 0.8845 0.9201; neighbours 4 O at 1.90–2.16 Å
Li ×2 at 0.8164 0.5626 0.8927; neighbours 4 O at 2.00–2.07 Å
Li ×1 at 0.5000 0.5000 0.0000; neighbours 4 O at 1.96–2.24 Å
Li ×2 at 0.8802 0.9884 0.3011; neighbours 3 O at 1.92–2.00 Å
Li ×2 at 0.2333 0.7872 0.4887; neighbours 4 O at 1.91–2.29 Å
Li ×2 at 0.9210 0.5695 0.3055; neighbours 4 O at 1.94–2.06 Å
Li ×1 at 0.5000 0.5000 0.5000; neighbours 6 O at 1.97–2.41 Å
V ×2 at 0.1029 0.2756 0.8856; neighbours 6 O at 2.07–2.38 Å
V ×2 at 0.7908 0.9919 0.7621; neighbours 6 O at 2.14–2.32 Å
V ×2 at 0.4831 0.2463 0.9325; neighbours 6 O at 2.07–2.18 Å
V ×2 at 0.1024 0.2817 0.3936; neighbours 6 O at 2.06–2.26 Å
V ×2 at 0.4984 0.2454 0.4285; neighbours 6 O at 2.07–2.23 Å
P ×2 at 0.1721 0.5610 0.9037; neighbours 4 O at 1.51–1.60 Å
P ×2 at 0.5623 0.7958 0.8115; neighbours 4 O at 1.49–1.61 Å
P ×2 at 0.7976 0.3063 0.7965; neighbours 4 O at 1.50–1.59 Å
P ×2 at 0.2903 0.0321 0.9672; neighbours 4 O at 1.51–1.56 Å
P ×2 at 0.2002 0.5583 0.4017; neighbours 4 O at 1.50–1.61 Å
P ×2 at 0.5397 0.7963 0.3186; neighbours 4 O at 1.51–1.63 Å
P ×2 at 0.8270 0.3057 0.2899; neighbours 4 O at 1.50–1.60 Å
P ×2 at 0.2997 0.0369 0.4605; neighbours 4 O at 1.52–1.59 Å
O ×2 at 0.0652 0.8493 0.7611; neighbours 1 P at 1.55 Å, 2 Li at 2.00–2.13 Å, 1 V at 2.32 Å
O ×2 at 0.2683 0.5990 0.7909; neighbours 2 P at 1.60 Å
O ×2 at 0.5543 0.1737 0.7656; neighbours 1 P at 1.53 Å, 2 V at 2.17–2.19 Å
O ×2 at 0.0607 0.4942 0.8853; neighbours 1 P at 1.52 Å, 1 Li at 2.02 Å, 1 V at 2.11 Å
O ×2 at 0.7271 0.8095 0.7584; neighbours 1 P at 1.53 Å, 2 V at 2.11–2.18 Å
O ×2 at 0.1397 0.0398 0.9347; neighbours 1 P at 1.53 Å, 2 Li at 2.00–2.16 Å, 1 V at 2.38 Å
O ×2 at 0.4529 0.9521 0.8734; neighbours 2 P at 1.56–1.61 Å
O ×2 at 0.9189 0.3678 0.8073; neighbours 1 P at 1.52 Å, 2 Li at 2.04 Å, 1 V at 2.08 Å
O ×2 at 0.0739 0.7041 0.9681; neighbours 1 P at 1.51 Å, 1 Li at 1.90 Å, 1 V at 2.07 Å
O ×2 at 0.3055 0.4599 0.9514; neighbours 1 P at 1.51 Å, 2 Li at 2.07–2.24 Å, 1 V at 2.10 Å
O ×2 at 0.2814 0.1834 0.9722; neighbours 1 P at 1.52 Å, 2 V at 2.12 Å
O ×2 at 0.6575 0.3342 0.8988; neighbours 1 P at 1.50 Å, 1 Li at 1.96 Å, 1 V at 2.07 Å
O ×2 at 0.5795 0.6908 0.8985; neighbours 1 P at 1.52 Å, 1 Li at 2.00 Å, 1 V at 2.18 Å
O ×2 at 0.6903 0.0436 0.9317; neighbours 1 P at 1.51 Å, 2 V at 2.14–2.16 Å
O ×2 at 0.1089 0.8510 0.2454; neighbours 1 P at 1.52 Å, 1 Li at 1.92 Å, 1 V at 2.14 Å
O ×2 at 0.2901 0.6013 0.2884; neighbours 2 P at 1.59–1.61 Å
O ×2 at 0.5231 0.2215 0.2650; neighbours 1 P at 1.49 Å, 1 V at 2.10 Å
O ×2 at 0.0943 0.4877 0.3817; neighbours 1 P at 1.51 Å, 1 Li at 1.98 Å, 1 V at 2.08 Å
O ×2 at 0.7270 0.7406 0.2709; neighbours 1 P at 1.51 Å, 1 Li at 2.06 Å, 1 V at 2.15 Å
O ×2 at 0.1668 0.0454 0.4075; neighbours 1 P at 1.53 Å, 2 V at 2.16–2.26 Å
O ×2 at 0.4800 0.9532 0.3771; neighbours 2 P at 1.59–1.63 Å
O ×2 at 0.9326 0.3766 0.3084; neighbours 1 P at 1.50 Å, 1 Li at 1.94 Å, 1 V at 2.06 Å
O ×2 at 0.0939 0.7003 0.4680; neighbours 1 P at 1.52 Å, 1 Li at 1.91 Å, 1 V at 2.10 Å
O ×2 at 0.3406 0.4622 0.4453; neighbours 1 P at 1.50 Å, 1 Li at 1.97 Å, 1 V at 2.07 Å
O ×2 at 0.2899 0.1859 0.4767; neighbours 1 P at 1.52 Å, 2 V at 2.15 Å
O ×2 at 0.6918 0.3129 0.3911; neighbours 1 P at 1.51 Å, 2 Li at 1.96–2.21 Å, 1 V at 2.08 Å
O ×2 at 0.4819 0.7148 0.4104; neighbours 1 P at 1.52 Å, 2 Li at 2.03–2.41 Å, 1 V at 2.23 Å
O ×2 at 0.7128 0.0449 0.4395; neighbours 1 P at 1.52 Å, 2 Li at 1.93–2.29 Å, 1 V at 2.22 Å
Volume 533.2 Å³ per formula unit, formation energy -118.96 eV per formula unit

Li5V2P5O18
Space group P-1 (No. 2), 60 atoms in the conventional cell
Cell: a = 6.417 Å, b = 9.209 Å, c = 10.404 Å, α = 96.47 °, β = 93.18 °, γ = 91.37 °
Li ×2 at 0.9802 0.0377 0.8738; neighbours 5 O at 1.91–2.47 Å
Li ×2 at 0.8314 0.1314 0.3584; neighbours 4 O at 1.88–2.16 Å
Li ×2 at 0.1211 0.2078 0.6617; neighbours 5 O at 1.95–2.33 Å
Li ×2 at 0.5582 0.2758 0.5870; neighbours 5 O at 1.97–2.37 Å
Li ×2 at 0.3436 0.3653 0.8590; neighbours 5 O at 1.97–2.34 Å
V ×2 at 0.6742 0.2320 0.0489; neighbours 6 O at 1.97–2.13 Å
V ×2 at 0.2302 0.3558 0.4040; neighbours 6 O at 1.91–2.16 Å
P ×2 at 0.4817 0.0443 0.7983; neighbours 4 O at 1.50–1.56 Å
P ×2 at 0.2225 0.0131 0.4026; neighbours 4 O at 1.50–1.58 Å
P ×2 at 0.1720 0.2701 0.0992; neighbours 4 O at 1.50–1.58 Å
P ×2 at 0.8409 0.4198 0.8236; neighbours 4 O at 1.49–1.61 Å
P ×2 at 0.7178 0.4158 0.3474; neighbours 4 O at 1.54 Å
O ×2 at 0.9190 0.3387 0.3839; neighbours 1 P at 1.54 Å, 1 Li at 1.96 Å, 1 V at 2.00 Å
O ×2 at 0.6570 0.0725 0.9047; neighbours 1 P at 1.53 Å, 1 V at 1.97 Å, 1 Li at 2.14 Å
O ×2 at 0.4203 0.0374 0.3227; neighbours 2 P at 1.56–1.58 Å
O ×2 at 0.6779 0.0708 0.1693; neighbours 1 P at 1.53 Å, 1 V at 2.05 Å, 2 Li at 2.16–2.47 Å
O ×2 at 0.7352 0.1140 0.5232; neighbours 1 P at 1.50 Å, 2 Li at 1.88–1.97 Å
O ×2 at 0.3901 0.1793 0.7532; neighbours 1 P at 1.50 Å, 3 Li at 1.96–2.33 Å
O ×2 at 0.2139 0.1610 0.4846; neighbours 1 P at 1.53 Å, 1 Li at 1.97 Å, 1 V at 2.07 Å
O ×2 at 0.9905 0.1684 0.0429; neighbours 1 P at 1.52 Å, 2 Li at 2.01–2.18 Å, 1 V at 2.13 Å
O ×2 at 0.0278 0.3269 0.8131; neighbours 1 P at 1.49 Å, 2 Li at 1.95–2.07 Å
O ×2 at 0.2300 0.2467 0.2365; neighbours 1 P at 1.50 Å, 1 V at 1.91 Å
O ×2 at 0.6789 0.3687 0.9134; neighbours 1 P at 1.54 Å, 1 V at 1.99 Å, 1 Li at 2.19 Å
O ×2 at 0.3597 0.2604 0.0179; neighbours 1 P at 1.51 Å, 1 Li at 2.01 Å, 1 V at 2.05 Å
O ×2 at 0.9696 0.0160 0.6893; neighbours 1 P at 1.52 Å, 3 Li at 1.91–2.05 Å
O ×2 at 0.5391 0.3456 0.4135; neighbours 1 P at 1.54 Å, 1 Li at 1.98 Å, 1 V at 1.98 Å
O ×2 at 0.2589 0.4225 0.5963; neighbours 1 P at 1.54 Å, 1 V at 2.02 Å, 2 Li at 2.33–2.37 Å
O ×2 at 0.7394 0.4503 0.6932; neighbours 1 P at 1.53 Å, 1 Li at 2.13 Å, 1 V at 2.16 Å
O ×2 at 0.6762 0.3972 0.1994; neighbours 1 P at 1.54 Å, 1 V at 2.06 Å, 1 Li at 2.34 Å
O ×2 at 0.0761 0.4263 0.1006; neighbours 2 P at 1.58–1.61 Å
Volume 304.8 Å³ per formula unit, formation energy -78.68 eV per formula unit

Li9V3P8O29
Space group P-3c1 (No. 165), 98 atoms in the conventional cell
Cell: a = 9.693 Å, c = 13.531 Å
Li ×2 at 0.0000 0.0000 0.5000; neighbours 6 O at 2.37 Å
Li ×4 at 0.6667 0.3333 0.3803; neighbours 4 O at 1.81–2.11 Å
Li ×12 at 0.2347 0.9014 0.4366; neighbours 4 O at 1.92–2.03 Å
V ×6 at 0.5666 0.5666 0.2500; neighbours 6 O at 1.98–2.01 Å
P ×4 at 0.3333 0.6667 0.3755; neighbours 4 O at 1.50–1.55 Å
P ×12 at 0.9110 0.6848 0.3452; neighbours 4 O at 1.51–1.59 Å
O ×4 at 0.3333 0.6667 0.4860; neighbours 1 P at 1.50 Å, 1 Li at 1.81 Å
O ×6 at 0.0000 0.7869 0.2500; neighbours 2 P at 1.59 Å
O ×12 at 0.3218 0.8102 0.3357; neighbours 1 P at 1.55 Å, 1 V at 1.98 Å, 1 Li at 2.03 Å
O ×12 at 0.8917 0.5198 0.3347; neighbours 1 P at 1.52 Å, 1 V at 2.00 Å, 1 Li at 2.11 Å
O ×12 at 0.7492 0.6726 0.3455; neighbours 1 P at 1.51 Å, 1 Li at 1.92 Å, 1 V at 2.01 Å
O ×12 at 0.0055 0.7763 0.4342; neighbours 1 P at 1.51 Å, 3 Li at 1.93–2.37 Å
Volume 550.4 Å³ per formula unit, formation energy -129.45 eV per formula unit

Li3V3P8O29
Space group P1 (No. 1), 86 atoms in the conventional cell
Cell: a = 9.513 Å, b = 9.579 Å, c = 13.963 Å, α = 85.31 °, β = 87.35 °, γ = 60.68 °
Li: neighbours 4 to 5 O at 1.80–2.48 Å
V: neighbours 6 O at 1.72–2.08 Å
P: neighbours 4 O at 1.45–1.63 Å
O: neighbours 1 to 2 P at 1.45–1.63 Å, 0 to 2 Li at 1.80–2.48 Å, 0 to 1 V at 1.72–2.08 Å
Volume 552.8 Å³ per formula unit, formation energy -100.88 eV per formula unit

## Relaxed crystal structures (±3 kJ/mol per atom)

Li3V3P8O29
Space group Cc (No. 9), 172 atoms in the conventional cell
Cell: a = 16.396 Å, b = 9.570 Å, c = 14.305 Å, β = 99.03 °
Li ×4 at 0.6009 0.2573 0.5445; neighbours 4 O at 1.88–2.19 Å
Li ×4 at 0.5229 0.2395 0.0636; neighbours 4 O at 1.82–2.03 Å
Li ×4 at 0.9629 0.0233 0.0393; neighbours 4 O at 1.83–2.03 Å
V ×4 at 0.4963 0.0868 0.2463; neighbours 6 O at 1.74–1.99 Å
V ×4 at 0.2791 0.2648 0.7330; neighbours 6 O at 1.83–1.88 Å
V ×4 at 0.7236 0.7471 0.2656; neighbours 6 O at 1.79–1.99 Å
P ×4 at 0.8722 0.0438 0.8320; neighbours 4 O at 1.45–1.58 Å
P ×4 at 0.6286 0.3131 0.3448; neighbours 4 O at 1.46–1.58 Å
P ×4 at 0.6496 0.0115 0.1328; neighbours 4 O at 1.47–1.58 Å
P ×4 at 0.5574 0.2005 0.8484; neighbours 4 O at 1.45–1.59 Å
P ×4 at 0.4525 0.2205 0.6632; neighbours 4 O at 1.47–1.60 Å
P ×4 at 0.3729 0.3202 0.1484; neighbours 4 O at 1.47–1.60 Å
P ×4 at 0.3477 0.0073 0.3617; neighbours 4 O at 1.45–1.61 Å
P ×4 at 0.1376 0.0305 0.6739; neighbours 4 O at 1.48–1.60 Å
O ×4 at 0.8700 0.0944 0.5629; neighbours 1 P at 1.47 Å, 1 Li at 1.97 Å
O ×4 at 0.8293 0.0975 0.3106; neighbours 1 P at 1.53 Å, 1 V at 1.83 Å
O ×4 at 0.8018 0.1515 0.8400; neighbours 1 P at 1.57 Å, 1 V at 1.81 Å
O ×4 at 0.7270 0.1086 0.1477; neighbours 1 P at 1.56 Å, 1 V at 1.83 Å
O ×4 at 0.6985 0.2281 0.3126; neighbours 1 P at 1.53 Å, 1 V at 1.88 Å
O ×4 at 0.5667 0.4244 0.1032; neighbours 1 P at 1.48 Å, 2 Li at 1.96–2.03 Å
O ×4 at 0.6448 0.2603 0.8437; neighbours 1 P at 1.55 Å, 1 V at 1.84 Å
O ×4 at 0.6701 0.1027 0.7125; neighbours 1 P at 1.58 Å, 1 V at 1.79 Å
O ×4 at 0.6326 0.9406 0.0407; neighbours 1 P at 1.47 Å, 1 Li at 1.97 Å
O ×4 at 0.5803 0.1020 0.1605; neighbours 1 P at 1.53 Å, 1 V at 1.99 Å, 1 Li at 2.03 Å
O ×4 at 0.5481 0.2265 0.3135; neighbours 1 P at 1.56 Å, 1 V at 1.78 Å
O ×4 at 0.4988 0.2750 0.7635; neighbours 2 P at 1.59 Å
O ×4 at 0.4906 0.2851 0.5871; neighbours 1 P at 1.47 Å, 2 Li at 1.98–2.01 Å
O ×4 at 0.5293 0.2269 0.9383; neighbours 1 P at 1.45 Å, 1 Li at 1.82 Å
O ×4 at 0.5582 0.0443 0.8204; neighbours 1 P at 1.55 Å, 1 V at 1.84 Å
O ×4 at 0.4404 0.2059 0.1521; neighbours 1 P at 1.55 Å, 1 V at 1.89 Å, 1 Li at 2.02 Å
O ×4 at 0.9061 0.9153 0.2385; neighbours 2 P at 1.58–1.60 Å
O ×4 at 0.9397 0.9535 0.4111; neighbours 1 P at 1.45 Å, 1 Li at 1.83 Å
O ×4 at 0.3617 0.2660 0.6599; neighbours 1 P at 1.54 Å, 1 V at 1.84 Å
O ×4 at 0.4544 0.0619 0.6688; neighbours 1 P at 1.52 Å, 1 V at 1.87 Å
O ×4 at 0.4147 0.0881 0.3109; neighbours 1 P at 1.61 Å, 1 V at 1.74 Å
O ×4 at 0.3417 0.1357 0.8124; neighbours 1 P at 1.54 Å, 1 V at 1.87 Å
O ×4 at 0.2937 0.2523 0.1708; neighbours 1 P at 1.53 Å, 1 V at 1.91 Å
O ×4 at 0.3698 0.9902 0.9641; neighbours 1 P at 1.45 Å
O ×4 at 0.2173 0.1177 0.6717; neighbours 1 P at 1.55 Å, 1 V at 1.87 Å
O ×4 at 0.2674 0.0866 0.3198; neighbours 1 P at 1.56 Å, 1 V at 1.82 Å
O ×4 at 0.1558 0.1259 0.1705; neighbours 1 P at 1.53 Å, 1 V at 1.99 Å, 1 Li at 2.19 Å
O ×4 at 0.6382 0.6475 0.9444; neighbours 1 P at 1.46 Å, 1 Li at 1.88 Å
O ×4 at 0.1164 0.0539 0.7784; neighbours 2 P at 1.58–1.60 Å
Volume 554.2 Å³ per formula unit, formation energy -9763 kJ/mol

---

Li3V3P8O29
Space group C2/c (No. 15), 172 atoms in the conventional cell
Cell: a = 16.596 Å, b = 9.501 Å, c = 14.049 Å, β = 93.36 °
Li ×8 at 0.3363 0.4401 0.4299; neighbours 4 O at 1.84–2.02 Å
Li ×4 at 0.5000 0.5000 0.0000; neighbours 4 O at 2.03–2.20 Å
V ×8 at 0.2837 0.2912 0.2402; neighbours 6 O at 1.73–1.99 Å
V ×4 at 0.0000 0.4571 0.2500; neighbours 6 O at 1.82–1.90 Å
P ×8 at 0.4624 0.2593 0.3429; neighbours 4 O at 1.46–1.59 Å
P ×8 at 0.1642 0.9124 0.8518; neighbours 4 O at 1.46–1.59 Å
P ×8 at 0.1022 0.2040 0.1702; neighbours 4 O at 1.47–1.60 Å
P ×8 at 0.1726 0.4936 0.8684; neighbours 4 O at 1.46–1.62 Å
O ×8 at 0.3134 0.2210 0.8243; neighbours 1 P at 1.57 Å, 1 V at 1.81 Å
O ×8 at 0.0340 0.4040 0.6721; neighbours 1 P at 1.57 Å, 1 V at 1.82 Å
O ×8 at 0.2587 0.3359 0.6697; neighbours 1 P at 1.52 Å, 1 V at 1.91 Å
O ×8 at 0.3676 0.6059 0.0541; neighbours 1 P at 1.46 Å, 1 Li at 1.84 Å
O ×8 at 0.0376 0.3171 0.1665; neighbours 1 P at 1.52 Å, 1 V at 1.90 Å
O ×8 at 0.1677 0.6618 0.3214; neighbours 1 P at 1.62 Å, 1 V at 1.73 Å
O ×8 at 0.0051 0.8152 0.4284; neighbours 1 P at 1.46 Å, 1 Li at 2.03 Å
O ×8 at 0.3219 0.5723 0.6694; neighbours 1 P at 1.57 Å, 1 V at 1.77 Å
O ×8 at 0.4054 0.5956 0.4043; neighbours 1 P at 1.47 Å, 2 Li at 1.92–2.20 Å
O ×8 at 0.0971 0.8676 0.7725; neighbours 2 P at 1.59 Å
O ×8 at 0.0968 0.4372 0.3192; neighbours 1 P at 1.55 Å, 1 V at 1.84 Å
O ×8 at 0.1270 0.8019 0.1659; neighbours 1 P at 1.54 Å, 1 V at 1.93 Å, 1 Li at 2.00 Å
O ×8 at 0.2468 0.4424 0.3257; neighbours 1 P at 1.53 Å, 1 V at 1.99 Å, 1 Li at 2.02 Å
O ×4 at 0.5000 0.6795 0.7500; neighbours 2 P at 1.59 Å
O ×8 at 0.1775 0.4836 0.9722; neighbours 1 P at 1.46 Å
Volume 552.9 Å³ per formula unit, formation energy -9750 kJ/mol

---

Li6V3P8O29
Space group P1 (No. 1), 92 atoms in the conventional cell
Cell: a = 9.574 Å, b = 9.591 Å, c = 13.734 Å, α = 88.85 °, β = 89.44 °, γ = 60.24 °
Li: neighbours 4 to 5 O at 1.85–2.48 Å
V: neighbours 6 O at 1.80–2.05 Å
P: neighbours 4 O at 1.47–1.61 Å
O: neighbours 1 to 2 P at 1.47–1.61 Å, 0 to 2 Li at 1.85–2.48 Å, 0 to 1 V at 1.80–2.05 Å
Volume 547.3 Å³ per formula unit, formation energy -11237 kJ/mol

---

Li4V3P8O29
Space group P1 (No. 1), 88 atoms in the conventional cell
Cell: a = 9.497 Å, b = 9.527 Å, c = 13.918 Å, α = 86.86 °, β = 87.70 °, γ = 60.39 °
Li: neighbours 4 to 5 O at 1.82–2.47 Å
V: neighbours 6 O at 1.76–2.05 Å
P: neighbours 4 O at 1.45–1.61 Å
O: neighbours 1 to 2 P at 1.45–1.61 Å, 0 to 2 Li at 1.82–2.47 Å, 0 to 1 V at 1.76–2.05 Å
Volume 546.6 Å³ per formula unit, formation energy -10264 kJ/mol